## Bond lengths by coordination number (computed)

bond: Al–Se, Al–Se
neighbours: 4, 6
average length, median (Å): 2.39, 2.56
average length, middle 80% (Å): 2.36–2.41, 2.54–2.58
crystals: 65, 17
example: Ag7AlSe5, Sm9Al5Se21